## Relaxed crystal structures (computed, ±0.03 eV per atom)

### TiO
Space group P-62m (No. 189), 6 atoms in the conventional cell
Cell: a = 4.971 Å, c = 2.863 Å
Ti ×2 at 0.3333 0.6667 0.5000
Ti ×1 at 0.0000 0.0000 0.0000
O ×3 at 0.0000 0.6047 0.0000
Volume 20.4 Å³ per formula unit, formation energy -5.56 eV per formula unit

---

### Ti4O5
Space group I4/m (No. 87), 18 atoms in the conventional cell
Cell: a = 6.596 Å, c = 4.134 Å
Ti ×8 at 0.1081 0.7164 0.5000
O ×8 at 0.9094 0.3106 0.0000
O ×2 at 0.5000 0.5000 0.0000
Volume 89.9 Å³ per formula unit, formation energy -26.53 eV per formula unit

---

### Ti3O4
Space group Amm2 (No. 38), 14 atoms in the conventional cell
Cell: a = 2.984 Å, b = 5.834 Å, c = 8.179 Å
Ti ×2 at 0.0000 0.5000 0.5102
Ti ×4 at 0.5000 0.2640 0.7422
O ×4 at 0.5000 0.2326 0.9933
O ×2 at 0.0000 0.5000 0.7656
O ×2 at 0.0000 0.5000 0.2533
Volume 71.2 Å³ per formula unit, formation energy -20.83 eV per formula unit

---

### Ti9O10
Space group Cm (No. 8), 38 atoms in the conventional cell
Cell: a = 5.092 Å, b = 8.879 Å, c = 10.087 Å, β = 99.71 °
Ti ×4 at 0.4619 0.1522 0.4961
Ti ×4 at 0.0610 0.1457 0.7472
Ti ×4 at 0.5286 0.1461 0.0026
Ti ×4 at 0.9563 0.1503 0.2436
Ti ×2 at 0.4903 0.5000 0.0103
O ×4 at 0.7020 0.2185 0.3686
O ×4 at 0.2660 0.2559 0.6259
O ×4 at 0.8140 0.1788 0.8856
O ×4 at 0.2203 0.1753 0.1139
O ×2 at 0.1995 0.5000 0.1439
O ×2 at 0.2904 0.0000 0.8788
Volume 224.8 Å³ per formula unit, formation energy -49.83 eV per formula unit

---

### TiO2
Space group P4_2/mnm (No. 136), 6 atoms in the conventional cell
Cell: a = 4.580 Å, c = 2.943 Å
Ti ×2 at 0.0000 0.0000 0.0000
O ×4 at 0.8051 0.8051 0.5000
Volume 30.9 Å³ per formula unit, formation energy -9.82 eV per formula unit
Same arrangement of atoms: MoO2

---

### TiO
Space group P1 (No. 1), 100 atoms in the conventional cell
Cell: a = 9.959 Å, b = 10.207 Å, c = 11.341 Å, α = 89.80 °, β = 87.72 °, γ = 88.36 °
Ti: neighbours 3 to 6 O at 1.85–2.80 Å, 0 to 7 Ti at 2.52–2.90 Å
O: neighbours 3 to 6 Ti at 1.85–2.80 Å
Volume 23.0 Å³ per formula unit, formation energy -4.92 eV per formula unit

* * *

## Relaxed crystal structure (±0.7 kcal/mol per atom)

Ti3O5
Space group Cc (No. 9), 32 atoms in the conventional cell
Cell: a = 10.070 Å, b = 5.032 Å, c = 7.190 Å, β = 112.22 °
Ti ×4; neighbours 6 O at 1.87–2.15 Å, 1 Ti at 2.80 Å
Ti ×4; neighbours 6 O at 1.87–2.16 Å, 2 Ti at 2.80–2.89 Å
Ti ×4; neighbours 6 O at 1.98–2.04 Å, 1 Ti at 2.89 Å
O ×4; neighbours 3 Ti at 1.87–1.99 Å
O ×4; neighbours 4 Ti at 2.03 Å
O ×4; neighbours 4 Ti at 1.99–2.15 Å
O ×4; neighbours 3 Ti at 1.87–2.00 Å
O ×4; neighbours 4 Ti at 1.98–2.16 Å
Volume 84.3 Å³ per formula unit, formation energy -588 kcal/mol